Crystal structures of Fe5Ti3O12 (computed, machine-learned potential, ±7 meV/atom)

a) P1, 204.5 Å³ per formula unit, energy above the lowest 0 meV/atom; a = 5.464 Å, b = 7.443 Å, c = 10.114 Å, α = 89.9 °, β = 90.0 °, γ = 83.9 °
   Ti: 6 O at 1.84–2.13 Å
   Fe: 6 O at 1.93–2.21 Å
   O: 2 to 3 Fe at 1.93–2.21 Å, 1 to 2 Ti at 1.84–2.13 Å

b) P1, 204.0 Å³ per formula unit, energy above the lowest 11 meV/atom; a = 5.071 Å, b = 5.464 Å, c = 7.394 Å, α = 84.6 °, β = 89.7 °, γ = 89.5 °
   Ti: 6 O at 1.84–2.19 Å
   Fe: 6 O at 1.94–2.20 Å
   O: 1 to 2 Ti at 1.84–2.19 Å, 2 to 3 Fe at 1.94–2.20 Å

c) P1, 204.2 Å³ per formula unit, energy above the lowest 5 meV/atom; a = 5.461 Å, b = 7.427 Å, c = 10.123 Å, α = 89.9 °, β = 89.8 °, γ = 84.2 °
   Ti: 6 O at 1.83–2.18 Å
   Fe: 6 O at 1.92–2.24 Å
   O: 1 to 2 Ti at 1.83–2.18 Å, 2 to 3 Fe at 1.92–2.24 Å

* * *

Relaxed crystal structures (±0.05 eV per atom)

### MgFe2Ti2O6
Space group Amm2 (No. 38), 22 atoms in the conventional cell
Cell: a = 7.615 Å, b = 3.003 Å, c = 13.428 Å
Mg ×2 at 0.0000 0.0000 0.3536; neighbours 4 O at 2.03–2.06 Å
Ti ×4 at 0.7531 0.5000 0.4996; neighbours 6 O at 1.92–2.08 Å
Fe ×2 at 0.0000 0.5000 0.1650; neighbours 2 O at 1.96 Å
Fe ×2 at 0.5000 0.0000 0.3694; neighbours 4 O at 1.87–2.20 Å
O ×4 at 0.2580 0.0000 0.3928; neighbours 1 Fe at 1.87 Å, 1 Mg at 2.03 Å, 2 Ti at 2.08 Å
O ×2 at 0.5000 0.5000 0.4897; neighbours 2 Ti at 1.93 Å, 2 Fe at 2.20 Å
O ×4 at 0.7825 0.5000 0.0875; neighbours 2 Ti at 1.92 Å, 1 Fe at 1.96 Å
O ×2 at 0.0000 0.5000 0.4584; neighbours 2 Ti at 1.96 Å, 2 Mg at 2.06 Å
Volume 153.5 Å³ per formula unit, formation energy -24.50 eV per formula unit

### Na4CO4
Space group P-43m (No. 215), 9 atoms in the conventional cell
Cell: a = 4.628 Å
Na ×4 at 0.7177 0.7177 0.2823; neighbours 6 O at 2.24–2.58 Å, 1 C at 2.26 Å
C ×1 at 0.0000 0.0000 0.0000; neighbours 4 O at 1.44 Å, 4 Na at 2.26 Å
O ×4 at 0.8208 0.8208 0.8208; neighbours 1 C at 1.44 Å, 6 Na at 2.24–2.58 Å
Volume 99.1 Å³ per formula unit, formation energy -13.32 eV per formula unit
Same arrangement of atoms: K4CO4

### CoH16P3N4O11
Space group P2_1 (No. 4), 70 atoms in the conventional cell
Cell: a = 7.894 Å, b = 11.287 Å, c = 8.034 Å, β = 98.30 °
Co ×2 at 0.8670 0.0357 0.3836; neighbours 4 N at 1.93–2.14 Å, 2 O at 2.01–2.23 Å
P ×2 at 0.4053 0.9927 0.7724; neighbours 4 O at 1.48–1.58 Å
P ×2 at 0.2492 0.9388 0.4253; neighbours 4 O at 1.48–1.61 Å
P ×2 at 0.2032 0.1532 0.2279; neighbours 4 O at 1.49–1.64 Å
H ×2 at 0.9308 0.9317 0.9503
H ×2 at 0.6322 0.9881 0.1548; neighbours 1 N at 1.02 Å
H ×2 at 0.0147 0.6236 0.3249; neighbours 1 N at 1.02 Å
H ×2 at 0.6168 0.8665 0.7531; neighbours 1 O at 1.03 Å
H ×2 at 0.7654 0.2149 0.2247; neighbours 1 N at 1.01 Å
H ×2 at 0.5742 0.1583 0.2677; neighbours 1 N at 1.03 Å
H ×2 at 0.6205 0.8670 0.4580; neighbours 1 N at 1.02 Å
H ×2 at 0.8203 0.8314 0.5210; neighbours 1 N at 1.02 Å
H ×2 at 0.7423 0.8228 0.3247; neighbours 1 N at 1.02 Å
H ×2 at 0.9749 0.8885 0.9010
H ×2 at 0.8016 0.1863 0.6096; neighbours 1 N at 1.02 Å
H ×2 at 0.8071 0.0551 0.6969; neighbours 1 N at 1.02 Å
H ×2 at 0.5835 0.3237 0.7786; neighbours 1 O at 0.98 Å
H ×2 at 0.4909 0.2387 0.8876; neighbours 1 O at 0.98 Å
H ×2 at 0.3646 0.8594 0.9564; neighbours 1 O at 1.03 Å
H ×2 at 0.2318 0.1244 0.9710; neighbours 1 O at 0.99 Å
N ×2 at 0.7350 0.0442 0.1614; neighbours 1 H at 1.02 Å, 1 N at 1.35 Å, 1 Co at 1.93 Å
N ×2 at 0.6972 0.1418 0.2466; neighbours 2 H at 1.01 Å, 1 N at 1.35 Å, 1 Co at 2.00 Å
N ×2 at 0.7412 0.8738 0.4287; neighbours 3 H at 1.02 Å, 1 Co at 2.14 Å
N ×2 at 0.8644 0.1071 0.6180; neighbours 3 H at 1.02 Å, 1 Co at 2.05 Å
O ×2 at 0.4005 0.1024 0.8724; neighbours 1 P at 1.48 Å
O ×2 at 0.3099 0.8870 0.8388; neighbours 1 H at 1.03 Å, 1 P at 1.55 Å
O ×2 at 0.5896 0.9556 0.7540; neighbours 1 H at 1.03 Å, 1 P at 1.54 Å
O ×2 at 0.3044 0.0177 0.5920; neighbours 2 P at 1.58–1.61 Å
O ×2 at 0.0616 0.9193 0.4097; neighbours 1 P at 1.48 Å, 1 Co at 2.01 Å
O ×2 at 0.3607 0.8333 0.4253; neighbours 1 P at 1.48 Å
O ×2 at 0.2950 0.0267 0.2846; neighbours 2 P at 1.58–1.64 Å
O ×2 at 0.1366 0.1342 0.0372; neighbours 1 H at 0.99 Å, 1 P at 1.56 Å
O ×2 at 0.3500 0.2382 0.2532; neighbours 1 P at 1.50 Å
O ×2 at 0.0553 0.1704 0.3214; neighbours 1 P at 1.49 Å, 1 Co at 2.23 Å
O ×2 at 0.5347 0.3197 0.8837; neighbours 2 H at 0.98 Å
Volume 354.2 Å³ per formula unit, formation energy -39.42 eV per formula unit

### NaAgI2O3
Space group P2_1 (No. 4), 56 atoms in the conventional cell
Cell: a = 8.983 Å, b = 6.735 Å, c = 19.245 Å, β = 90.39 °
Na ×2 at 0.2528 0.8717 0.6036; neighbours 5 O at 2.31–2.80 Å, 1 I at 3.30 Å
Na ×2 at 0.7726 0.2494 0.8819; neighbours 5 O at 2.25–2.94 Å, 3 I at 3.61–3.79 Å
Na ×2 at 0.2304 0.1614 0.3832; neighbours 5 O at 2.23–2.48 Å, 2 I at 3.22–3.73 Å
Na ×2 at 0.7273 0.7690 0.1183; neighbours 5 O at 2.25–2.93 Å, 3 I at 3.53–3.76 Å
Ag ×2 at 0.9706 0.8908 0.7362; neighbours 1 O at 2.33 Å, 3 I at 2.75–2.89 Å
Ag ×2 at 0.5442 0.0766 0.7623; neighbours 1 O at 2.40 Å, 3 I at 2.79–3.04 Å
Ag ×2 at 0.5466 0.1490 0.2688; neighbours 1 O at 2.34 Å, 3 I at 2.80–2.87 Å
Ag ×2 at 0.9533 0.9498 0.2358; neighbours 1 O at 2.39 Å, 4 I at 2.81–3.66 Å
I ×2 at 0.2163 0.7878 0.8145; neighbours 3 Ag at 2.75–2.90 Å, 2 Na at 3.53–3.76 Å
I ×2 at 0.8217 0.2419 0.6932; neighbours 3 Ag at 2.81–3.04 Å, 2 Na at 3.22–3.66 Å
I ×2 at 0.2875 0.2346 0.1933; neighbours 4 Ag at 2.80–3.66 Å, 3 Na at 3.61–3.79 Å
I ×2 at 0.6852 0.7792 0.3054; neighbours 3 Ag at 2.79–2.99 Å, 2 Na at 3.30–3.62 Å
I ×2 at 0.5095 0.5822 0.9825; neighbours 3 O at 2.01–2.08 Å
I ×2 at 0.0016 0.3176 0.5171; neighbours 3 O at 1.98–2.11 Å
I ×2 at 0.9900 0.4359 0.0177; neighbours 3 O at 2.01–2.08 Å
I ×2 at 0.4801 0.5580 0.4842; neighbours 3 O at 1.99–2.10 Å
O ×2 at 0.5361 0.5820 0.5880; neighbours 1 O at 1.44 Å, 1 I at 2.06 Å, 1 Na at 2.23 Å
O ×2 at 0.0553 0.4489 0.9147; neighbours 1 O at 1.44 Å, 1 I at 2.07 Å, 2 Na at 2.39–2.94 Å
O ×2 at 0.0542 0.3915 0.4208; neighbours 1 O at 1.48 Å, 1 I at 1.98 Å, 2 Na at 2.33–2.80 Å
O ×2 at 0.4450 0.5694 0.0858; neighbours 1 O at 1.44 Å, 1 I at 2.08 Å, 2 Na at 2.39–2.93 Å
O ×2 at 0.3770 0.8170 0.4966; neighbours 2 I at 1.99–2.10 Å, 1 Na at 2.38 Å
O ×2 at 0.8783 0.1894 0.9907; neighbours 2 I at 2.01–2.08 Å, 1 Na at 2.33 Å
O ×2 at 0.1280 0.0769 0.4970; neighbours 2 I at 2.02–2.11 Å, 2 Na at 2.45–2.71 Å
O ×2 at 0.6218 0.8287 0.0091; neighbours 2 I at 2.01–2.08 Å, 1 Na at 2.33 Å
O ×2 at 0.5063 0.7714 0.6200; neighbours 1 O at 1.44 Å, 1 Ag at 2.34 Å, 2 Na at 2.39–2.48 Å
O ×2 at 0.0225 0.2781 0.8725; neighbours 1 O at 1.44 Å, 2 Na at 2.25 Å, 1 Ag at 2.39 Å
O ×2 at 0.9815 0.2505 0.3723; neighbours 1 O at 1.48 Å, 2 Na at 2.31–2.32 Å, 1 Ag at 2.33 Å
O ×2 at 0.4769 0.7415 0.1275; neighbours 1 O at 1.44 Å, 2 Na at 2.25–2.27 Å, 1 Ag at 2.40 Å
Volume 145.5 Å³ per formula unit, formation energy -2.89 eV per formula unit

### Tc2Al3
Space group P-3m1 (No. 164), 5 atoms in the conventional cell
Cell: a = 4.326 Å, c = 5.083 Å
Al ×1 at 0.0000 0.0000 0.0000; neighbours 6 Tc at 2.56 Å
Al ×2 at 0.3333 0.6667 0.3888; neighbours 5 Tc at 2.52–2.88 Å, 3 Al at 2.74 Å
Tc ×2 at 0.3333 0.6667 0.8938; neighbours 8 Al at 2.52–2.88 Å, 3 Tc at 2.72 Å
Volume 82.4 Å³ per formula unit, formation energy -0.72 eV per formula unit

### VN3S2Cl2
Space group P-1 (No. 2), 16 atoms in the conventional cell
Cell: a = 5.667 Å, b = 6.817 Å, c = 7.676 Å, α = 95.54 °, β = 99.61 °, γ = 97.45 °
V ×2 at 0.7585 0.8479 0.0131; neighbours 3 N at 1.71–2.25 Å, 3 Cl at 2.26–2.45 Å
S ×2 at 0.7460 0.6320 0.3513; neighbours 2 N at 1.58–1.61 Å
S ×2 at 0.8130 0.1202 0.6694; neighbours 2 N at 1.57 Å
N ×2 at 0.9822 0.2581 0.5746; neighbours 2 S at 1.57–1.61 Å
N ×2 at 0.0707 0.9252 0.1410; neighbours 1 S at 1.57 Å, 2 V at 1.86–2.25 Å
N ×2 at 0.6654 0.6931 0.1591; neighbours 1 S at 1.58 Å, 1 V at 1.71 Å
Cl ×2 at 0.3738 0.8721 0.8246; neighbours 2 V at 2.44 Å
Cl ×2 at 0.1954 0.3857 0.2042; neighbours 1 V at 2.26 Å
Volume 143.9 Å³ per formula unit, formation energy -1.65 eV per formula unit

### K3Li
Space group Fm-3m (No. 225), 16 atoms in the conventional cell
Cell: a = 9.642 Å
K ×8 at 0.7500 0.2500 0.7500; neighbours 10 K at 4.18–4.82 Å
K ×4 at 0.5000 0.5000 0.5000; neighbours 8 K at 4.18 Å
Li ×4 at 0.5000 0.0000 0.5000
Volume 224.1 Å³ per formula unit, formation energy 0.38 eV per formula unit

### Tc3Ge
Space group P2_1/m (No. 11), 8 atoms in the conventional cell
Cell: a = 5.178 Å, b = 4.443 Å, c = 5.517 Å, β = 116.47 °
Tc ×2 at 0.3403 0.7500 0.1686; neighbours 8 Tc at 2.45–2.85 Å, 4 Ge at 2.66–2.85 Å
Tc ×2 at 0.8122 0.7500 0.1659; neighbours 10 Tc at 2.45–3.67 Å, 4 Ge at 2.69–2.83 Å
Tc ×2 at 0.8467 0.7500 0.6721; neighbours 4 Ge at 2.58–2.73 Å, 8 Tc at 2.72–2.85 Å
Ge ×2 at 0.6671 0.2500 0.3517; neighbours 12 Tc at 2.58–2.85 Å
Volume 56.8 Å³ per formula unit, formation energy -0.01 eV per formula unit

* * *

Crystal structures of Ti3H2O7 (±1.9 kcal/mol)

1) Cm, 134.9 Å³ per formula unit, relative energy 0.0 kcal/mol; a = 16.038 Å, b = 3.741 Å, c = 9.172 Å, β = 101.3 °
   Ti: 6 O at 1.73–2.29 Å
   H: 1 O at 0.98–1.00 Å
   O: 1 to 4 Ti at 1.73–2.29 Å, 0 to 2 H at 0.98–1.00 Å
2) C2/m, 137.6 Å³ per formula unit, relative energy 9.8 kcal/mol; a = 15.909 Å, b = 3.737 Å, c = 9.363 Å, β = 98.5 °
   Ti: 6 O at 1.73–2.31 Å
   H: 1 O at 0.96 Å
   O: 1 to 4 Ti at 1.73–2.31 Å, 0 to 1 H at 0.96 Å
3) P-1, 130.2 Å³ per formula unit, relative energy 10.0 kcal/mol; a = 3.720 Å, b = 8.995 Å, c = 9.168 Å, α = 119.4 °, β = 101.4 °, γ = 90.1 °
   Ti: 6 O at 1.81–2.19 Å
   H: 1 O at 0.96 Å
   O: 0 to 4 Ti at 1.81–2.19 Å, 0 to 2 H at 0.96 Å
4) P1, 130.0 Å³ per formula unit, relative energy 10.1 kcal/mol; a = 3.720 Å, b = 8.097 Å, c = 8.998 Å, α = 100.8 °, β = 90.1 °, γ = 102.1 °
   Ti: 6 O at 1.81–2.20 Å
   H: 1 O at 0.96 Å
   O: 0 to 4 Ti at 1.81–2.20 Å, 0 to 2 H at 0.96 Å